## Crystal structures (calculated, ±0.7 kcal/mol per atom)

### AgErS2
Space group P4_32_12 (No. 96), 32 atoms in the conventional cell
Cell: a = 7.554 Å, c = 12.275 Å
Er ×8 at 0.2502 0.4992 0.6278; neighbours 6 S at 2.70–2.72 Å
Ag ×8 at 0.9852 0.2632 0.4305; neighbours 5 S at 2.50–3.20 Å
S ×8 at 0.5180 0.7679 0.0930; neighbours 3 Ag at 2.51–3.20 Å, 3 Er at 2.70–2.72 Å
S ×8 at 0.9817 0.2318 0.0991; neighbours 2 Ag at 2.50–2.89 Å, 3 Er at 2.70–2.72 Å
Volume 87.5 Å³ per formula unit, formation energy -144 kcal/mol
Same arrangement of atoms: AgHoS2

### AgErS2
Space group I4_1/amd (No. 141), 16 atoms in the conventional cell, origin choice 2
Cell: a = 5.379 Å, c = 11.726 Å
Er ×4 at 0.0000 0.2500 0.3750; neighbours 6 S at 2.70 Å
Ag ×4 at 0.5000 0.2500 0.6250; neighbours 6 S at 2.70–3.17 Å
S ×8 at 0.0000 0.2500 0.6050; neighbours 3 Er at 2.70 Å, 3 Ag at 2.70–3.17 Å
Volume 84.8 Å³ per formula unit, formation energy -143 kcal/mol
Same arrangement of atoms: LiHoSe2, MgTaN2, MgCuO2, AgYSe2